Relaxed crystal structure (calculated, from a machine-learned potential, ±3 kJ/mol per atom)

LiMoP4O13
Space group P2_12_12_1 (No. 19), 76 atoms in the conventional cell
Cell: a = 7.116 Å, b = 7.908 Å, c = 16.591 Å
Li ×4 at 0.7700 0.7212 0.9880; neighbours 4 O at 1.99–2.11 Å
Mo ×4 at 0.7372 0.2539 0.2225; neighbours 6 O at 1.85–2.01 Å
P ×4 at 0.4166 0.8430 0.5793; neighbours 4 O at 1.46–1.60 Å
P ×4 at 0.4193 0.3937 0.0777; neighbours 4 O at 1.46–1.59 Å
P ×4 at 0.4031 0.8788 0.8342; neighbours 4 O at 1.46–1.59 Å
P ×4 at 0.3885 0.3725 0.3424; neighbours 4 O at 1.45–1.60 Å
O ×4 at 0.8958 0.9276 0.9410; neighbours 1 P at 1.46 Å, 1 Li at 2.02 Å
O ×4 at 0.4558 0.8501 0.3513; neighbours 1 P at 1.52 Å, 1 Mo at 1.99 Å
O ×4 at 0.3762 0.9090 0.9201; neighbours 1 P at 1.46 Å, 1 Li at 1.99 Å
O ×4 at 0.4259 0.8013 0.1883; neighbours 1 P at 1.52 Å, 1 Mo at 1.92 Å
O ×4 at 0.4973 0.2836 0.0050; neighbours 2 P at 1.59 Å
O ×4 at 0.5994 0.8285 0.8074; neighbours 1 P at 1.52 Å, 1 Mo at 1.94 Å
O ×4 at 0.5727 0.8170 0.6398; neighbours 1 P at 1.51 Å, 1 Mo at 2.01 Å
O ×4 at 0.6349 0.8843 0.0707; neighbours 1 P at 1.45 Å, 1 Li at 2.11 Å
O ×4 at 0.6311 0.0433 0.2047; neighbours 1 P at 1.57 Å, 1 Mo at 1.85 Å
O ×4 at 0.6508 0.5331 0.7210; neighbours 1 P at 1.57 Å, 1 Mo at 1.86 Å
O ×4 at 0.6736 0.5087 0.9241; neighbours 1 P at 1.46 Å, 1 Li at 2.10 Å
O ×4 at 0.7233 0.1921 0.9022; neighbours 2 P at 1.58 Å
O ×4 at 0.7298 0.2356 0.7018; neighbours 2 P at 1.59 Å
Volume 233.4 Å³ per formula unit, formation energy -4216 kJ/mol